# Crystal structures (computed, from a machine-learned potential, ±1.2 kcal/mol per atom)

### AgCo3As3O12
Space group C2/c (No. 15), 76 atoms in the conventional cell
Cell: a = 11.812 Å, b = 12.541 Å, c = 6.614 Å, β = 113.06 °
Co ×4 at 0.0000 0.7221 0.7500; neighbours 6 O at 1.98–2.17 Å
Co ×8 at 0.2812 0.3401 0.8685; neighbours 6 O at 1.84–2.08 Å
Ag ×4 at 0.0000 0.0067 0.7500; neighbours 4 O at 2.38–2.47 Å
As ×4 at 0.0000 0.2971 0.7500; neighbours 4 O at 1.69–1.70 Å
As ×8 at 0.7365 0.6110 0.6224; neighbours 4 O at 1.63–1.71 Å
O ×8 at 0.3374 0.4930 0.8957; neighbours 1 As at 1.70 Å, 1 Co at 2.01 Å, 2 Ag at 2.38–2.47 Å
O ×8 at 0.8833 0.6005 0.6746; neighbours 1 As at 1.63 Å, 1 Co at 1.98 Å
O ×8 at 0.1169 0.3764 0.7581; neighbours 1 As at 1.69 Å, 1 Co at 1.84 Å
O ×8 at 0.8426 0.8282 0.6239; neighbours 1 As at 1.71 Å, 2 Co at 2.02–2.17 Å
O ×8 at 0.7147 0.6843 0.8221; neighbours 1 As at 1.71 Å, 2 Co at 2.05–2.08 Å
O ×8 at 0.0438 0.2213 0.9817; neighbours 1 As at 1.70 Å, 2 Co at 2.06–2.15 Å
Volume 225.4 Å³ per formula unit, formation energy -552 kcal/mol

### Cs2AgAsF6
Space group Fm-3m (No. 225), 40 atoms in the conventional cell
Cell: a = 8.971 Å
Cs ×8 at 0.7500 0.7500 0.7500; neighbours 12 F at 3.18 Å
Ag ×4 at 0.0000 0.5000 0.0000; neighbours 6 F at 2.44 Å
As ×4 at 0.0000 0.0000 0.0000; neighbours 6 F at 2.05 Å
F ×24 at 0.7280 0.5000 0.0000; neighbours 1 As at 2.05 Å, 1 Ag at 2.44 Å, 4 Cs at 3.18 Å
Volume 180.5 Å³ per formula unit, formation energy -529 kcal/mol
Same arrangement of atoms: K2HgScI6, K2NaMoF6, K2CuNdBr6, Cs2HgGaBr6

### CsAg2AsS3
Space group P2_1/c (No. 14), 28 atoms in the conventional cell
Cell: a = 9.941 Å, b = 8.342 Å, c = 9.134 Å, β = 106.49 °
Cs ×4 at 0.4187 0.0689 0.7472; neighbours 8 S at 3.42–3.72 Å
Ag ×4 at 0.0523 0.2398 0.4379; neighbours 4 S at 2.43–3.24 Å, 1 As at 2.79 Å
Ag ×4 at 0.8225 0.0175 0.7092; neighbours 3 S at 2.48–2.57 Å
As ×4 at 0.1542 0.8696 0.9455; neighbours 3 S at 2.22–2.28 Å, 1 Ag at 2.79 Å
S ×4 at 0.0718 0.9846 0.7108; neighbours 1 As at 2.28 Å, 4 Ag at 2.43–3.24 Å, 1 Cs at 3.44 Å
S ×4 at 0.6608 0.2248 0.5615; neighbours 1 As at 2.22 Å, 1 Ag at 2.48 Å, 4 Cs at 3.56–3.65 Å
S ×4 at 0.2557 0.0953 0.0664; neighbours 1 As at 2.27 Å, 2 Ag at 2.45–2.57 Å, 3 Cs at 3.42–3.72 Å
Volume 181.6 Å³ per formula unit, formation energy -88 kcal/mol

### Cu29Ag12As14
Space group P1 (No. 1), 110 atoms in the conventional cell
Cell: a = 11.705 Å, b = 11.728 Å, c = 11.734 Å, α = 90.00 °, β = 90.00 °, γ = 90.14 °
Ag: neighbours 6 to 8 Cu at 2.73–3.17 Å, 4 As at 2.85–3.27 Å, 4 Ag at 2.91–3.02 Å
As: neighbours 6 to 8 Cu at 2.38–2.69 Å, 0 to 4 Ag at 2.85–3.27 Å
Cu: neighbours 3 to 4 As at 2.38–2.69 Å, 5 to 6 Cu at 2.56–2.91 Å, 3 Ag at 2.73–3.17 Å
Volume 805.4 Å³ per formula unit, formation energy -24 kcal/mol

### EuAgAs
Space group P6_3/mmc (No. 194), 6 atoms in the conventional cell
Cell: a = 4.494 Å, c = 8.086 Å
Eu ×2 at 0.0000 0.0000 0.5000; neighbours 6 As at 3.29 Å, 6 Ag at 3.29 Å, 8 Eu at 4.04–4.49 Å
Ag ×2 at 0.3333 0.6667 0.7500; neighbours 3 As at 2.59 Å, 6 Eu at 3.29 Å
As ×2 at 0.6667 0.3333 0.7500; neighbours 3 Ag at 2.59 Å, 6 Eu at 3.29 Å
Volume 70.7 Å³ per formula unit, formation energy -62 kcal/mol
Same arrangement of atoms: CeCuSi, LaPdSb, YbCuSb, DyCuSi

### Ag3AsF12
Space group P-1 (No. 2), 16 atoms in the conventional cell
Cell: a = 5.077 Å, b = 5.724 Å, c = 7.660 Å, α = 78.73 °, β = 82.83 °, γ = 85.38 °
Ag ×1 at 0.0000 0.0000 0.0000; neighbours 6 F at 2.00–2.49 Å
Ag ×1 at 0.5000 0.5000 0.5000; neighbours 4 F at 1.88–1.92 Å
Ag ×1 at 0.0000 0.0000 0.5000; neighbours 6 F at 2.04–2.44 Å
As ×1 at 0.5000 0.5000 0.0000; neighbours 6 F at 1.70–1.74 Å
F ×2 at 0.1287 0.9902 0.2378; neighbours 2 Ag at 2.00–2.04 Å
F ×2 at 0.8346 0.3533 0.4194; neighbours 2 Ag at 1.92–2.13 Å
F ×2 at 0.7349 0.6396 0.0802; neighbours 1 As at 1.72 Å, 1 Ag at 2.49 Å
F ×2 at 0.7040 0.4977 0.8059; neighbours 1 As at 1.70 Å
F ×2 at 0.6417 0.2228 0.0926; neighbours 1 As at 1.74 Å, 1 Ag at 2.26 Å
F ×2 at 0.6325 0.8056 0.4214; neighbours 2 Ag at 1.88–2.44 Å
Volume 216.2 Å³ per formula unit, formation energy -555 kcal/mol